# Relaxed crystal structures (calculated, ±0.03 eV per atom)

K2CuCl3
Space group Pnma (No. 62), 24 atoms in the conventional cell
Cell: a = 11.887 Å, b = 4.098 Å, c = 12.458 Å
K ×4 at 0.1732 0.7500 0.9831; neighbours 7 Cl at 3.15–3.19 Å
K ×4 at 0.9879 0.2500 0.6745; neighbours 7 Cl at 3.09–3.17 Å
Cu ×4 at 0.2543 0.7500 0.6997; neighbours 4 Cl at 2.33–2.39 Å
Cl ×4 at 0.7231 0.2500 0.7069; neighbours 2 Cu at 2.39 Å, 4 K at 3.16–3.19 Å
Cl ×4 at 0.0585 0.2500 0.1404; neighbours 1 Cu at 2.34 Å, 5 K at 3.13–3.15 Å
Cl ×4 at 0.3662 0.2500 0.0521; neighbours 1 Cu at 2.33 Å, 5 K at 3.09–3.19 Å
Volume 151.7 Å³ per formula unit, formation energy -10.55 eV per formula unit

K2CuMoCl6
Space group Fm-3m (No. 225), 40 atoms in the conventional cell
Cell: a = 9.858 Å
K ×8 at 0.2500 0.7500 0.7500; neighbours 12 Cl at 3.49 Å
Cu ×4 at 0.0000 0.0000 0.5000; neighbours 6 Cl at 2.50 Å
Mo ×4 at 0.0000 0.5000 0.5000; neighbours 6 Cl at 2.43 Å
Cl ×24 at 0.0000 0.0000 0.2468; neighbours 1 Mo at 2.43 Å, 1 Cu at 2.50 Å, 4 K at 3.49 Å
Volume 239.5 Å³ per formula unit, formation energy -14.69 eV per formula unit
Same arrangement of atoms: Ba2CoUO6, Rb2TlAgBr6, Rb2LiBiF6, Rb2NaTmCl6

* * *

# Relaxed crystal structure (±0.03 eV/atom)

K2CuCl4O2
Space group Cm (No. 8), 36 atoms in the conventional cell
Cell: a = 9.342 Å, b = 9.927 Å, c = 8.710 Å, β = 90.04 °
K ×4 at 0.2539 0.7248 0.2490
K ×4 at 0.7538 0.2793 0.7453
Cu ×2 at 0.4951 0.5000 0.9998
Cu ×2 at 0.0049 0.5000 0.5028
Cl ×4 at 0.0012 0.2347 0.9773
Cl ×2 at 0.7680 0.5000 0.4644
Cl ×2 at 0.2403 0.5000 0.5472
Cl ×2 at 0.7315 0.5000 0.0632
Cl ×2 at 0.2517 0.5000 0.9803
Cl ×4 at 0.0041 0.7447 0.4990
O ×2 at 0.4414 0.5000 0.1991
O ×2 at 0.5308 0.5000 0.7959
O ×2 at 0.9343 0.5000 0.6963
O ×2 at 0.0763 0.5000 0.3099
Volume 201.9 Å³ per formula unit, formation energy -0.744 eV/atom